# Crystal structures (calculated, ±5 kJ/mol per atom)

### MgBi3NbO7
Space group Cm (No. 8), 24 atoms in the conventional cell
Cell: a = 6.249 Å, b = 3.596 Å, c = 15.619 Å, β = 90.09 °
Mg ×2 at 0.1747 0.0000 0.1171; neighbours 4 O at 1.96–2.13 Å
Nb ×2 at 0.0275 0.5000 0.5114; neighbours 8 O at 2.00–2.26 Å
Bi ×2 at 0.3420 0.5000 0.9338; neighbours 2 O at 2.35–2.43 Å
Bi ×2 at 0.1771 0.0000 0.7084; neighbours 7 O at 2.33–2.55 Å
Bi ×2 at 0.3420 0.5000 0.3136; neighbours 7 O at 2.35–2.59 Å
O ×2 at 0.5093 0.0000 0.6407; neighbours 1 Nb at 2.02 Å, 3 Bi at 2.33 Å
O ×2 at 0.3437 0.5000 0.4797; neighbours 3 Nb at 2.04–2.19 Å, 1 Bi at 2.59 Å
O ×2 at 0.3434 0.5000 0.7832; neighbours 4 Bi at 2.35–2.39 Å
O ×2 at 0.1761 0.0000 0.5454; neighbours 3 Nb at 2.09–2.26 Å, 1 Bi at 2.55 Å
O ×2 at 0.1745 0.0000 0.2423; neighbours 1 Mg at 1.96 Å, 3 Bi at 2.36 Å
O ×2 at 0.5096 0.0000 0.3838; neighbours 1 Nb at 2.00 Å, 3 Bi at 2.35 Å
O ×2 at 0.3415 0.5000 0.0895; neighbours 3 Mg at 2.12 Å, 1 Bi at 2.43 Å
Volume 175.5 Å³ per formula unit, formation energy -2008 kJ/mol

### MgNd2Bi2O8
Space group C2 (No. 5), 26 atoms in the conventional cell
Cell: a = 7.185 Å, b = 11.839 Å, c = 5.543 Å, β = 127.97 °
Nd ×2 at 0.0000 0.1330 0.5000; neighbours 8 O at 2.31–2.67 Å
Nd ×2 at 0.5000 0.4046 0.0000; neighbours 8 O at 2.30–3.15 Å
Mg ×2 at 0.5000 0.1629 0.0000; neighbours 6 O at 2.02–2.18 Å
Bi ×2 at 0.5000 0.0745 0.5000; neighbours 6 O at 2.05–2.15 Å
Bi ×2 at 0.0000 0.3679 0.0000; neighbours 6 O at 2.26–2.61 Å
O ×4 at 0.3267 0.1972 0.5522; neighbours 1 Mg at 2.02 Å, 1 Bi at 2.05 Å, 2 Nd at 2.31–3.15 Å
O ×4 at 0.7791 0.2757 0.1010; neighbours 1 Mg at 2.18 Å, 1 Bi at 2.26 Å, 2 Nd at 2.30–2.44 Å
O ×4 at 0.7560 0.4699 0.4992; neighbours 2 Bi at 2.14–2.50 Å, 2 Nd at 2.32–2.67 Å
O ×4 at 0.2835 0.0415 0.0160; neighbours 2 Bi at 2.15–2.61 Å, 1 Mg at 2.16 Å, 2 Nd at 2.52–2.56 Å
Volume 185.9 Å³ per formula unit, formation energy -2796 kJ/mol

### MgNd2Bi2O8
Space group C2 (No. 5), 26 atoms in the conventional cell
Cell: a = 7.232 Å, b = 11.873 Å, c = 5.536 Å, β = 128.66 °
Nd ×2 at 0.0000 0.6253 0.5000; neighbours 8 O at 2.30–2.67 Å
Nd ×2 at 0.0000 0.3823 0.0000; neighbours 8 O at 2.32–3.04 Å
Mg ×2 at 0.5000 0.5759 0.0000; neighbours 6 O at 2.06–2.14 Å
Bi ×2 at 0.5000 0.6739 0.5000; neighbours 6 O at 2.05–2.16 Å
Bi ×2 at 0.5000 0.3404 0.0000; neighbours 6 O at 2.20–2.68 Å
O ×4 at 0.6992 0.5542 0.4883; neighbours 1 Bi at 2.05 Å, 1 Mg at 2.14 Å, 2 Nd at 2.30–3.04 Å
O ×4 at 0.7554 0.4671 0.0831; neighbours 1 Mg at 2.06 Å, 1 Bi at 2.20 Å, 2 Nd at 2.32–2.62 Å
O ×4 at 0.2315 0.2835 0.4853; neighbours 2 Bi at 2.16–2.33 Å, 2 Nd at 2.40–2.67 Å
O ×4 at 0.2986 0.7016 0.0143; neighbours 1 Mg at 2.12 Å, 2 Bi at 2.14–2.68 Å, 2 Nd at 2.43–2.62 Å
Volume 185.6 Å³ per formula unit, formation energy -2837 kJ/mol

### Mg6NiBi
Space group Amm2 (No. 38), 16 atoms in the conventional cell
Cell: a = 4.829 Å, b = 6.196 Å, c = 11.416 Å
Mg ×4 at 0.5000 0.2387 0.0706; neighbours 1 Ni at 2.59 Å, 8 Mg at 2.96–3.31 Å, 2 Bi at 3.11 Å
Mg ×2 at 0.5000 0.0000 0.3296; neighbours 10 Mg at 3.04–3.31 Å, 2 Ni at 3.16 Å
Mg ×4 at 0.0000 0.7342 0.4052; neighbours 2 Ni at 2.83 Å, 8 Mg at 2.90–3.34 Å, 2 Bi at 3.09–3.41 Å
Mg ×2 at 0.0000 0.0000 0.1684; neighbours 10 Mg at 3.04–3.34 Å, 2 Bi at 3.10 Å
Ni ×2 at 0.5000 0.5000 0.3840; neighbours 8 Mg at 2.59–3.16 Å
Bi ×2 at 0.0000 0.5000 0.1664; neighbours 10 Mg at 3.09–3.41 Å
Volume 170.8 Å³ per formula unit, formation energy -6 kJ/mol

### Mg14NiBi
Space group P-6m2 (No. 187), 16 atoms in the conventional cell
Cell: a = 6.293 Å, c = 10.120 Å
Mg ×3 at 0.9922 0.4961 0.0000; neighbours 10 Mg at 2.99–3.22 Å, 2 Ni at 3.15 Å
Mg ×3 at 0.0025 0.5013 0.5000; neighbours 10 Mg at 3.10–3.28 Å, 2 Bi at 3.15 Å
Mg ×6 at 0.1631 0.8369 0.2316; neighbours 1 Ni at 2.94 Å, 10 Mg at 2.99–3.28 Å, 1 Bi at 3.25 Å
Mg ×2 at 0.6667 0.3333 0.2530; neighbours 12 Mg at 3.10–3.15 Å
Ni ×1 at 0.0000 0.0000 0.0000; neighbours 12 Mg at 2.94–3.15 Å
Bi ×1 at 0.0000 0.0000 0.5000; neighbours 12 Mg at 3.15–3.25 Å
Volume 347.1 Å³ per formula unit, formation energy 0 kJ/mol
Same arrangement of atoms: RbMg14Mn, NaMg14Cr, Mg14ZnBi, Mg14NbZn

### Mg14NiBi
Space group Amm2 (No. 38), 32 atoms in the conventional cell
Cell: a = 10.091 Å, b = 6.384 Å, c = 10.849 Å
Mg ×2 at 0.5000 0.5000 0.8344; neighbours 12 Mg at 3.13–3.19 Å
Mg ×2 at 0.5000 0.0000 0.8353; neighbours 12 Mg at 3.08–3.26 Å
Mg ×4 at 0.0000 0.2517 0.5946; neighbours 1 Ni at 2.85 Å, 8 Mg at 3.01–3.21 Å, 2 Bi at 3.06–3.23 Å
Mg ×4 at 0.5000 0.2533 0.5818; neighbours 12 Mg at 3.07–3.23 Å
Mg ×8 at 0.2373 0.2361 0.4141; neighbours 10 Mg at 3.01–3.37 Å, 1 Ni at 3.03 Å, 1 Bi at 3.05 Å
Mg ×4 at 0.2408 0.5000 0.6696; neighbours 1 Ni at 2.89 Å, 11 Mg at 3.01–3.24 Å
Mg ×4 at 0.2568 0.0000 0.6632; neighbours 11 Mg at 3.07–3.21 Å, 1 Bi at 3.19 Å
Ni ×2 at 0.0000 0.5000 0.8132; neighbours 8 Mg at 2.85–3.03 Å, 2 Bi at 3.20 Å
Bi ×2 at 0.0000 0.0000 0.8352; neighbours 10 Mg at 3.05–3.23 Å, 2 Ni at 3.20 Å
Volume 349.5 Å³ per formula unit, formation energy 16 kJ/mol